## Relaxed crystal structures (calculated, ±5 kJ/mol per atom)

Mg15Zr
Space group P-6m2 (No. 187), 16 atoms in the conventional cell
Cell: a = 6.400 Å, c = 10.170 Å
Mg ×1 at 0.3333 0.6667 0.5000; neighbours 12 Mg at 3.15–3.20 Å
Mg ×3 at 0.3395 0.1697 0.0000; neighbours 10 Mg at 3.12–3.26 Å, 2 Zr at 3.20 Å
Mg ×3 at 0.3325 0.1663 0.5000; neighbours 12 Mg at 3.18–3.21 Å
Mg ×6 at 0.4970 0.9939 0.7527; neighbours 1 Zr at 3.10 Å, 11 Mg at 3.12–3.26 Å
Mg ×2 at 0.0000 0.0000 0.7553; neighbours 12 Mg at 3.12–3.20 Å
Zr ×1 at 0.3333 0.6667 0.0000; neighbours 12 Mg at 3.10–3.20 Å
Volume 360.8 Å³ per formula unit, formation energy 27 kJ/mol

---

MgZr3
Space group Fm-3m (No. 225), 16 atoms in the conventional cell
Cell: a = 7.070 Å
Mg ×4 at 0.0000 0.0000 0.5000; neighbours 14 Zr at 3.06–3.54 Å
Zr ×4 at 0.5000 0.0000 0.5000; neighbours 8 Zr at 3.06 Å, 6 Mg at 3.54 Å
Zr ×8 at 0.2500 0.2500 0.2500; neighbours 10 Zr at 3.06–3.54 Å, 4 Mg at 3.06 Å
Volume 88.4 Å³ per formula unit, formation energy 64 kJ/mol

---

MgZr
Space group P-6m2 (No. 187), 2 atoms in the conventional cell
Cell: a = 3.060 Å, c = 5.461 Å
Mg ×1 at 0.6667 0.3333 0.5000; neighbours 6 Mg at 3.06 Å, 6 Zr at 3.25 Å
Zr ×1 at 0.3333 0.6667 0.0000; neighbours 6 Zr at 3.06 Å, 6 Mg at 3.25 Å
Volume 44.3 Å³ per formula unit, formation energy 20 kJ/mol

---

MgZr3
Space group I4/mmm (No. 139), 8 atoms in the conventional cell
Cell: a = 4.420 Å, c = 9.104 Å
Mg ×2 at 0.5000 0.5000 0.5000; neighbours 12 Zr at 3.13–3.17 Å
Zr ×2 at 0.5000 0.5000 0.0000; neighbours 4 Mg at 3.13 Å, 8 Zr at 3.17 Å
Zr ×4 at 0.0000 0.5000 0.7500; neighbours 8 Zr at 3.13–3.17 Å, 4 Mg at 3.17 Å
Volume 88.9 Å³ per formula unit, formation energy 16 kJ/mol

---

MgZr3
Space group P6_3/mmc (No. 194), 8 atoms in the conventional cell
Cell: a = 6.320 Å, c = 5.153 Å
Mg ×2 at 0.6667 0.3333 0.2500; neighbours 12 Zr at 3.14–3.16 Å
Zr ×6 at 0.1691 0.3383 0.2500; neighbours 8 Zr at 3.11–3.21 Å, 4 Mg at 3.14–3.16 Å
Volume 89.1 Å³ per formula unit, formation energy 23 kJ/mol

---

Mg149Zr
Space group P-6m2 (No. 187), 150 atoms in the conventional cell
Cell: a = 15.890 Å, c = 15.555 Å
Mg ×6 at 0.9348 0.6668 0.5000; neighbours 12 Mg at 3.17–3.22 Å
Mg ×6 at 0.5301 0.8649 0.5000; neighbours 11 Mg at 3.10–3.23 Å, 1 Zr at 3.14 Å
Mg ×3 at 0.9331 0.8662 0.5000; neighbours 12 Mg at 3.17–3.19 Å
Mg ×3 at 0.1328 0.8672 0.5000; neighbours 12 Mg at 3.17–3.23 Å
Mg ×3 at 0.5339 0.0677 0.5000; neighbours 12 Mg at 3.17–3.19 Å
Mg ×3 at 0.5332 0.2666 0.5000; neighbours 12 Mg at 3.17–3.19 Å
Mg ×6 at 0.3992 0.7984 0.6644; neighbours 11 Mg at 3.13–3.21 Å, 1 Zr at 3.13 Å
Mg ×6 at 0.5985 0.7993 0.6654; neighbours 12 Mg at 3.16–3.21 Å
Mg ×2 at 0.0000 0.0000 0.6666; neighbours 12 Mg at 3.18 Å
Mg ×12 at 0.7994 0.7998 0.6667; neighbours 12 Mg at 3.17–3.19 Å
Mg ×6 at 0.3998 0.1999 0.6667; neighbours 12 Mg at 3.17–3.19 Å
Mg ×12 at 0.6004 0.0010 0.6671; neighbours 12 Mg at 3.17–3.21 Å
Mg ×6 at 0.6003 0.2006 0.6672; neighbours 12 Mg at 3.16–3.18 Å
Mg ×12 at 0.1335 0.6665 0.8322; neighbours 12 Mg at 3.17–3.19 Å
Mg ×6 at 0.9333 0.8667 0.8333; neighbours 12 Mg at 3.17 Å
Mg ×6 at 0.1334 0.8666 0.8336; neighbours 12 Mg at 3.17–3.21 Å
Mg ×12 at 0.7334 0.6667 0.8335; neighbours 12 Mg at 3.17 Å
Mg ×6 at 0.5333 0.2667 0.8338; neighbours 12 Mg at 3.17 Å
Mg ×6 at 0.5335 0.0671 0.8339; neighbours 12 Mg at 3.17–3.18 Å
Mg ×2 at 0.3333 0.6667 0.8344; neighbours 12 Mg at 3.16–3.21 Å
Mg ×3 at 0.5996 0.7998 0.0000; neighbours 12 Mg at 3.17–3.19 Å
Mg ×3 at 0.4001 0.8003 0.0000; neighbours 12 Mg at 3.16–3.19 Å
Mg ×6 at 0.8003 0.8004 0.0000; neighbours 12 Mg at 3.17–3.18 Å
Mg ×6 at 0.3997 0.9997 0.0000; neighbours 12 Mg at 3.17–3.19 Å
Mg ×1 at 0.0000 0.0000 0.0000; neighbours 12 Mg at 3.17 Å
Mg ×3 at 0.3997 0.1998 0.0000; neighbours 12 Mg at 3.17 Å
Mg ×3 at 0.6000 0.1999 0.0000; neighbours 12 Mg at 3.17–3.18 Å
Zr ×1 at 0.3333 0.6667 0.5000; neighbours 12 Mg at 3.13 Å
Volume 3401.4 Å³ per formula unit, formation energy 38 kJ/mol